# Crystal structure (computed, from a machine-learned potential, ±0.7 kcal/mol per atom)

Sc2NCl2
Space group P-3m1 (No. 164), 5 atoms in the conventional cell
Cell: a = 3.335 Å, c = 8.779 Å
Sc ×2 at 0.6667 0.3333 0.1344; neighbours 3 N at 2.26 Å, 3 Cl at 2.55 Å
N ×1 at 0.0000 0.0000 0.0000; neighbours 6 Sc at 2.26 Å
Cl ×2 at 0.6667 0.3333 0.6751; neighbours 3 Sc at 2.55 Å
Volume 84.6 Å³ per formula unit, formation energy -257 kcal/mol